Crystal structures (calculated, machine-learned potential, ±6 kJ/mol per atom)

ZnS
Space group P1 (No. 1), 100 atoms in the conventional cell
Cell: a = 11.787 Å, b = 13.157 Å, c = 13.588 Å, α = 88.50 °, β = 88.39 °, γ = 88.02 °
Zn: neighbours 2 to 4 S at 2.22–2.75 Å, 0 to 1 Zn at 2.33 Å
S: neighbours 1 to 5 Zn at 2.22–2.75 Å, 0 to 1 S at 2.06–2.11 Å
Volume 42.1 Å³ per formula unit, formation energy −109 kJ/mol

Cs2AgBiCl6
Space group Fm-3m (No. 225), 40 atoms in the conventional cell
Cell: a = 10.688 Å
Cs ×8 at 0.2500 0.2500 0.7500; neighbours 12 Cl at 3.78 Å
Ag ×4 at 0.5000 0.0000 0.0000; neighbours 6 Cl at 2.67 Å
Bi ×4 at 0.0000 0.5000 0.5000; neighbours 6 Cl at 2.68 Å
Cl ×24 at 0.2505 0.0000 0.0000; neighbours 1 Ag at 2.67 Å, 1 Bi at 2.68 Å, 4 Cs at 3.78 Å
Volume 305.3 Å³ per formula unit, formation energy −1479 kJ/mol

K3SiF7
Space group P4/mbm (No. 127), 22 atoms in the conventional cell
Cell: a = 7.578 Å, c = 5.484 Å
K ×4 at 0.3077 0.8077 0.5000; neighbours 10 F at 2.62–2.83 Å
K ×2 at 0.5000 0.5000 0.0000; neighbours 14 F at 2.74–3.30 Å
Si ×2 at 0.0000 0.5000 0.0000; neighbours 6 F at 1.68 Å
F ×8 at 0.1100 0.6100 0.7808; neighbours 1 Si at 1.68 Å, 5 K at 2.62–3.30 Å
F ×2 at 0.0000 0.0000 0.5000; neighbours 6 K at 2.74 Å
F ×4 at 0.6567 0.1567 0.0000; neighbours 1 Si at 1.68 Å, 4 K at 2.77–2.86 Å
Volume 157.5 Å³ per formula unit, formation energy −3560 kJ/mol

Sr4Ca4Mn7TiO24
Space group P1 (No. 1), 40 atoms in the conventional cell
Cell: a = 7.528 Å, b = 7.536 Å, c = 7.541 Å, α = 89.93 °, β = 89.92 °, γ = 89.94 °
Sr ×1 at 0.7493 0.2495 0.7532; neighbours 12 O at 2.47–2.95 Å
Sr ×1 at 0.7520 0.7520 0.7389; neighbours 12 O at 2.48–3.05 Å
Sr ×1 at 0.7519 0.7499 0.2384; neighbours 12 O at 2.47–3.03 Å
Sr ×1 at 0.2482 0.2481 0.2612; neighbours 12 O at 2.48–3.05 Å
Ca ×1 at 0.2463 0.2505 0.7685; neighbours 12 O at 2.40–3.07 Å
Ca ×1 at 0.2501 0.7534 0.7489; neighbours 12 O at 2.35–2.89 Å
Ca ×1 at 0.7477 0.2479 0.2522; neighbours 12 O at 2.34–2.98 Å
Ca ×1 at 0.2508 0.7497 0.2418; neighbours 12 O at 2.38–3.09 Å
Ti ×1 at 0.4963 0.4999 0.5015; neighbours 6 O at 1.91–1.96 Å
Mn ×1 at 0.0022 0.0000 0.5003; neighbours 6 O at 1.90–1.91 Å
Mn ×1 at 0.0014 0.4989 0.5008; neighbours 6 O at 1.87–1.92 Å
Mn ×1 at 0.4968 0.0007 0.5003; neighbours 6 O at 1.87–1.93 Å
Mn ×1 at 0.0014 0.9997 0.0009; neighbours 6 O at 1.90–1.91 Å
Mn ×1 at 0.0012 0.5005 0.0010; neighbours 6 O at 1.89–1.91 Å
Mn ×1 at 0.4978 0.9997 0.0001; neighbours 6 O at 1.89–1.93 Å
Mn ×1 at 0.4979 0.5011 0.0004; neighbours 6 O at 1.86–1.93 Å
O ×1 at 0.9815 0.0187 0.7501; neighbours 2 Mn at 1.90 Å, 2 Sr at 2.47–2.65 Å, 2 Ca at 2.66–2.84 Å
O ×1 at 0.9807 0.4810 0.7501; neighbours 2 Mn at 1.89 Å, 2 Sr at 2.47–2.67 Å, 2 Ca at 2.65–2.89 Å
O ×1 at 0.5202 0.0138 0.7503; neighbours 2 Mn at 1.89 Å, 2 Sr at 2.48–2.63 Å, 2 Ca at 2.73–2.83 Å
O ×1 at 0.5175 0.4877 0.7536; neighbours 1 Mn at 1.87 Å, 1 Ti at 1.91 Å, 2 Sr at 2.50–2.67 Å, 2 Ca at 2.72–2.84 Å
O ×1 at 0.0307 0.9759 0.2498; neighbours 2 Mn at 1.90 Å, 2 Ca at 2.38–2.95 Å, 2 Sr at 2.63–2.71 Å
O ×1 at 0.0307 0.5239 0.2492; neighbours 2 Mn at 1.89–1.92 Å, 2 Ca at 2.38–2.98 Å, 2 Sr at 2.65–2.70 Å
O ×1 at 0.4699 0.9793 0.2497; neighbours 2 Mn at 1.90 Å, 2 Ca at 2.39–2.91 Å, 2 Sr at 2.63–2.74 Å
O ×1 at 0.4740 0.5176 0.2460; neighbours 1 Mn at 1.86 Å, 1 Ti at 1.94 Å, 2 Ca at 2.42–2.89 Å, 2 Sr at 2.65–2.73 Å
O ×1 at 0.7511 0.9727 0.4778; neighbours 2 Mn at 1.91–1.93 Å, 3 Sr at 2.47–2.95 Å, 1 Ca at 2.68 Å
O ×1 at 0.7540 0.5245 0.4810; neighbours 1 Mn at 1.88 Å, 1 Ti at 1.96 Å, 3 Sr at 2.50–2.92 Å, 1 Ca at 2.71 Å
O ×1 at 0.2498 0.0385 0.5321; neighbours 2 Mn at 1.90 Å, 3 Ca at 2.40–3.09 Å, 1 Sr at 2.58 Å
O ×1 at 0.2459 0.4653 0.5272; neighbours 1 Mn at 1.87 Å, 1 Ti at 1.91 Å, 3 Ca at 2.43–3.04 Å, 1 Sr at 2.59 Å
O ×1 at 0.7504 0.0293 0.0291; neighbours 2 Mn at 1.91 Å, 1 Ca at 2.36 Å, 3 Sr at 2.63–3.03 Å
O ×1 at 0.7509 0.4697 0.0293; neighbours 2 Mn at 1.91–1.93 Å, 1 Ca at 2.37 Å, 3 Sr at 2.64–3.05 Å
O ×1 at 0.2502 0.9701 0.9725; neighbours 2 Mn at 1.89 Å, 3 Ca at 2.35–2.62 Å, 1 Sr at 3.02 Å
O ×1 at 0.2501 0.5307 0.9710; neighbours 2 Mn at 1.89 Å, 3 Ca at 2.37–2.63 Å, 1 Sr at 3.05 Å
O ×1 at 0.9668 0.2496 0.4718; neighbours 2 Mn at 1.91 Å, 2 Ca at 2.34–3.07 Å, 2 Sr at 2.65–2.68 Å
O ×1 at 0.0382 0.7504 0.5200; neighbours 2 Mn at 1.91–1.92 Å, 2 Ca at 2.35–2.64 Å, 2 Sr at 2.71–3.03 Å
O ×1 at 0.5291 0.2459 0.4782; neighbours 1 Mn at 1.87 Å, 1 Ti at 1.94 Å, 2 Ca at 2.37–3.05 Å, 2 Sr at 2.66–2.68 Å
O ×1 at 0.4661 0.7541 0.5148; neighbours 1 Mn at 1.88 Å, 1 Ti at 1.93 Å, 2 Ca at 2.40–2.62 Å, 2 Sr at 2.74–2.99 Å
O ×1 at 0.0304 0.2498 0.0143; neighbours 2 Mn at 1.90 Å, 2 Ca at 2.46–2.78 Å, 2 Sr at 2.48–2.89 Å
O ×1 at 0.9753 0.7502 0.9799; neighbours 2 Mn at 1.90 Å, 2 Sr at 2.48–2.57 Å, 2 Ca at 2.70–2.87 Å
O ×1 at 0.4688 0.2496 0.0106; neighbours 2 Mn at 1.90 Å, 2 Ca at 2.48–2.78 Å, 2 Sr at 2.51–2.87 Å
O ×1 at 0.5265 0.7501 0.9835; neighbours 2 Mn at 1.89 Å, 2 Sr at 2.51–2.57 Å, 2 Ca at 2.73–2.84 Å
Volume 427.8 Å³ per formula unit, formation energy −10181 kJ/mol

Sr2AlH7
Space group C2/c (No. 15), 80 atoms in the conventional cell
Cell: a = 13.443 Å, b = 9.653 Å, c = 7.909 Å, β = 115.21 °
Sr ×8 at 0.9063 0.1705 0.9780; neighbours 11 H at 2.46–2.74 Å
Sr ×8 at 0.1386 0.4294 0.9768; neighbours 11 H at 2.41–3.26 Å
Al ×8 at 0.3275 0.6481 0.3074; neighbours 6 H at 1.71–1.79 Å
H ×8 at 0.2480 0.6426 0.0722; neighbours 1 Al at 1.71 Å, 3 Sr at 2.45–2.65 Å
H ×8 at 0.9030 0.2899 0.2724; neighbours 1 Al at 1.79 Å, 4 Sr at 2.62–3.26 Å
H ×8 at 0.2332 0.7578 0.3309; neighbours 1 Al at 1.72 Å, 3 Sr at 2.41–2.73 Å
H ×8 at 0.9115 0.1714 0.5424; neighbours 1 Al at 1.73 Å, 2 Sr at 2.52–2.57 Å
H ×8 at 0.2608 0.5039 0.3332; neighbours 1 Al at 1.71 Å, 3 Sr at 2.45–2.69 Å
H ×8 at 0.4259 0.5412 0.2935; neighbours 1 Al at 1.72 Å, 3 Sr at 2.54–2.70 Å
H ×8 at 0.0590 0.3995 0.6277; neighbours 4 Sr at 2.44–2.53 Å
Volume 116.1 Å³ per formula unit, formation energy −472 kJ/mol

U2Ni12As7
Space group P-6 (No. 174), 21 atoms in the conventional cell
Cell: a = 9.352 Å, c = 3.791 Å
U ×1 at 0.6667 0.3333 0.5000; neighbours 9 As at 2.96–3.86 Å, 12 Ni at 3.06–3.69 Å, 2 U at 3.79 Å
U ×1 at 0.0000 0.0000 0.0000; neighbours 9 As at 2.96–3.93 Å, 12 Ni at 3.13–3.25 Å, 2 U at 3.79 Å
Ni ×3 at 0.7597 0.0470 0.5000; neighbours 4 As at 2.36–2.43 Å, 5 Ni at 2.67–2.70 Å, 3 U at 3.13–3.20 Å
Ni ×3 at 0.7167 0.6122 0.0000; neighbours 4 As at 2.34–2.39 Å, 5 Ni at 2.56–3.01 Å, 3 U at 3.06–3.25 Å
Ni ×3 at 0.4482 0.5698 0.5000; neighbours 5 As at 2.43–2.60 Å, 9 Ni at 2.67–3.01 Å, 1 U at 3.69 Å
Ni ×3 at 0.6120 0.8179 0.0000; neighbours 4 As at 2.26–2.37 Å, 7 Ni at 2.56–2.79 Å, 1 U at 3.14 Å
As ×1 at 0.3333 0.6667 0.0000; neighbours 9 Ni at 2.26–2.56 Å
As ×3 at 0.6189 0.0696 0.0000; neighbours 7 Ni at 2.32–2.60 Å, 3 U at 2.96–3.93 Å
As ×3 at 0.7397 0.7777 0.5000; neighbours 7 Ni at 2.36–2.43 Å, 3 U at 2.96–3.86 Å
Volume 287.1 Å³ per formula unit, formation energy −1122 kJ/mol

SrIn2O4
Space group Pnma (No. 62), 28 atoms in the conventional cell
Cell: a = 9.780 Å, b = 3.252 Å, c = 11.453 Å
Sr ×4 at 0.2558 0.7500 0.3472; neighbours 8 O at 2.53–2.72 Å
In ×4 at 0.9190 0.7500 0.8939; neighbours 6 O at 2.14–2.22 Å
In ×4 at 0.9304 0.7500 0.3888; neighbours 6 O at 2.13–2.23 Å
O ×4 at 0.7067 0.7500 0.8336; neighbours 3 In at 2.19 Å, 2 Sr at 2.66 Å
O ×4 at 0.6210 0.7500 0.5209; neighbours 3 In at 2.20 Å, 2 Sr at 2.53 Å
O ×4 at 0.0225 0.7500 0.2174; neighbours 3 In at 2.14–2.16 Å, 2 Sr at 2.71 Å
O ×4 at 0.9195 0.7500 0.5746; neighbours 3 In at 2.13–2.23 Å, 2 Sr at 2.53 Å
Volume 91.1 Å³ per formula unit, formation energy −1574 kJ/mol

ScNiSn
Space group Pnma (No. 62), 12 atoms in the conventional cell
Cell: a = 6.628 Å, b = 4.336 Å, c = 7.430 Å
Sc ×4 at 0.9905 0.7500 0.7110; neighbours 6 Ni at 2.89–3.13 Å, 6 Sn at 2.98–3.09 Å, 4 Sc at 3.36–3.81 Å
Ni ×4 at 0.7019 0.7500 0.4189; neighbours 4 Sn at 2.51–2.69 Å, 6 Sc at 2.89–3.13 Å
Sn ×4 at 0.7968 0.7500 0.0889; neighbours 4 Ni at 2.51–2.69 Å, 6 Sc at 2.98–3.09 Å
Volume 53.4 Å³ per formula unit, formation energy −209 kJ/mol

* * *

Crystal structures (±0.03 eV/atom)

### NaPrHfZrO6
Space group F-43m (No. 216), 40 atoms in the conventional cell
Cell: a = 8.161 Å
Na ×4 at 0.7500 0.7500 0.2500
Pr ×4 at 0.7500 0.7500 0.7500
Hf ×4 at 0.0000 0.5000 0.5000
Zr ×4 at 0.0000 0.5000 0.0000
O ×24 at 0.2495 0.0000 0.0000
Volume 135.9 Å³ per formula unit, formation energy -3.360 eV/atom
Same arrangement of atoms: SrEuCrSnO6, SrCoNdSbO6, KNdZrNbO6, KNdFeBiO6

---

### Li4Mn3SnP4O16
Space group Pm (No. 6), 28 atoms in the conventional cell
Cell: a = 4.750 Å, b = 6.173 Å, c = 10.671 Å, β = 90.58 °
Li ×2 at 0.9984 0.7443 0.0101
Li ×2 at 0.4947 0.2570 0.4853
Mn ×1 at 0.5317 0.0000 0.7867
Mn ×1 at 0.4584 0.5000 0.2138
Mn ×1 at 0.9678 0.0000 0.2753
Sn ×1 at 0.0232 0.5000 0.7154
P ×1 at 0.9040 0.5000 0.3961
P ×1 at 0.5769 0.5000 0.9280
P ×1 at 0.4034 0.0000 0.0923
P ×1 at 0.1219 0.0000 0.5838
O ×1 at 0.7774 0.5000 0.5289
O ×1 at 0.8069 0.0000 0.6041
O ×1 at 0.7235 0.0000 0.0980
O ×1 at 0.7251 0.5000 0.0570
O ×1 at 0.2793 0.0000 0.9585
O ×1 at 0.2593 0.5000 0.9396
O ×1 at 0.2246 0.5000 0.3962
O ×1 at 0.2131 0.0000 0.4458
O ×2 at 0.7740 0.7000 0.3299
O ×2 at 0.6895 0.7014 0.8569
O ×2 at 0.2731 0.1975 0.1616
O ×2 at 0.2722 0.1963 0.6466
Volume 312.9 Å³ per formula unit, formation energy -2.483 eV/atom

---

### NaLa6OsI12
Space group P-1 (No. 2), 20 atoms in the conventional cell
Cell: a = 9.841 Å, b = 9.909 Å, c = 10.143 Å, α = 107.84 °, β = 107.47 °, γ = 106.85 °
Na ×1 at 0.0000 0.0000 0.0000
La ×2 at 0.5359 0.6157 0.8308
La ×2 at 0.3943 0.1864 0.4629
La ×2 at 0.8027 0.5330 0.6016
Os ×1 at 0.5000 0.5000 0.5000
I ×2 at 0.8869 0.6514 0.9634
I ×2 at 0.0308 0.1115 0.3427
I ×2 at 0.2639 0.8149 0.4233
I ×2 at 0.3481 0.0276 0.1135
I ×2 at 0.8193 0.4262 0.2713
I ×2 at 0.5792 0.7345 0.1915
Volume 814.8 Å³ per formula unit, formation energy -1.478 eV/atom